Lowest-energy products of mixtures of solids, 0 K (calculated)

H2Se + Cd ⟶ H2 + CdSe   -35 ± 5 kcal/mol
Cr2Se3 + Ru: no products of lower energy found

* * *

Dy2Te3 + 2 Sm -> Dy + DyTe + 2 SmTe   -237 ± 30 kJ/mol
BeI2 + LiI: no products of lower energy found

* * *

6 Dy2Te3 + 9 Zr ⟶ 12 DyTe + 2 Zr2Te + Zr5Te4   -186 ± 140 kJ/mol
Ac2O3 + UO3: no products of lower energy found
PtF4 + 2 Ni ⟶ Pt + 2 NiF2   -715 ± 13 kJ/mol
Sb2O3 + ThO2: no products of lower energy found
RhBr3 + 3 Ag ⟶ Rh + 3 AgBr   -81 ± 13 kJ/mol
Gd2S3 + Bi: no products of lower energy found

* * *

3 PaCl5 + 5 Ho → 3 Pa + 5 HoCl3   -13.19 ± 0.5 eV
TmN + PrN: no products of lower energy found
ZrSe2 + Th → ThSe + ZrSe   -2.09 ± 0.15 eV
La2O3 + Cr: no products of lower energy found
CrBr3 + 3 Cs → Cr + 3 CsBr   -8.42 ± 0.14 eV
GeI4 + 4 Hg → Ge + 2 Hg2I2   -0.73 ± 0.18 eV
P2Se5 + CaSe → 2 Se + PSe + CaPSe3   -0.56 ± 0.3 eV
BeF2 + Ta: no products of lower energy found

* * *

RuCl3 + AsCl5: no products of lower energy found
HgO + Rb2O = Rb2HgO2   -41 ± 1.9 kcal/mol
2 NbBr5 + 5 Mn = 2 Nb + 5 MnBr2   -202 ± 8 kcal/mol
IrTe2 + PdTe: no products of lower energy found

* * *

14 PCl5 + 35 Cu -> 34 CuCl + 12 PCl3 + CuP2   -2379 ± 80 kJ/mol
ThCl4 + 4 K -> Th + 4 KCl   -546 ± 17 kJ/mol
Tb2S3 + Pd: no products of lower energy found
27 CoS + 9 P2S3 -> 13 CoS2 + 2 P2S7 + 14 CoPS   -1680 ± 90 kJ/mol